# Crystal structures (computed, from a machine-learned potential, ±0.05 eV per atom)

Rb2CrUI2O12
Space group P2_1/c (No. 14), 72 atoms in the conventional cell
Cell: a = 11.347 Å, b = 7.324 Å, c = 15.852 Å, β = 108.33 °
Rb ×4 at 0.9954 0.7533 0.4425
Rb ×4 at 0.7549 0.7515 0.1382
U ×4 at 0.3354 0.9896 0.1330
Cr ×4 at 0.5728 0.2379 0.0513
I ×4 at 0.3318 0.0142 0.6070
I ×4 at 0.8973 0.2118 0.7735
O ×4 at 0.4253 0.7909 0.0547
O ×4 at 0.7139 0.3214 0.8370
O ×4 at 0.9915 0.4032 0.2177
O ×4 at 0.2017 0.4809 0.0082
O ×4 at 0.4291 0.1874 0.0583
O ×4 at 0.7980 0.0180 0.7791
O ×4 at 0.5291 0.4870 0.2710
O ×4 at 0.3213 0.8844 0.8813
O ×4 at 0.7141 0.7009 0.8337
O ×4 at 0.7993 0.4944 0.4641
O ×4 at 0.0008 0.2880 0.3842
O ×4 at 0.4007 0.9484 0.4218
Volume 312.6 Å³ per formula unit, formation energy −30.58 eV per formula unit

HfN
Space group P6_3/mmc (No. 194), 4 atoms in the conventional cell
Cell: a = 3.135 Å, c = 5.429 Å
Hf ×2 at 0.6667 0.3333 0.7500
N ×2 at 0.0000 0.0000 0.0000
Volume 23.1 Å³ per formula unit, formation energy −3.64 eV per formula unit
Same arrangement of atoms: LiI

Sr2CaI6
Space group C2/c (No. 15), 36 atoms in the conventional cell
Cell: a = 8.113 Å, b = 14.692 Å, c = 12.798 Å, β = 94.78 °
Sr ×8 at 0.4390 0.8567 0.4243
Ca ×4 at 0.0000 0.9847 0.7500
I ×8 at 0.3434 0.9329 0.8722
I ×8 at 0.2764 0.6540 0.8047
I ×8 at 0.3768 0.6372 0.4318
Volume 380.1 Å³ per formula unit, formation energy −16.70 eV per formula unit

CH2O
Space group P2_12_12 (No. 18), 16 atoms in the conventional cell
Cell: a = 4.555 Å, b = 12.296 Å, c = 2.595 Å
H ×4 at 0.5264 0.1577 0.6182
H ×4 at 0.3348 0.2303 0.9701
C ×2 at 0.0000 0.0000 0.7689
C ×2 at 0.0000 0.0000 0.2940
O ×4 at 0.5155 0.1872 0.9654
Volume 36.3 Å³ per formula unit, formation energy −2.13 eV per formula unit